Relaxed crystal structures (calculated, from a machine-learned potential, ±4 kJ/mol per atom)

TbTeO3
Space group Cm (No. 8), 10 atoms in the conventional cell
Cell: a = 6.943 Å, b = 3.670 Å, c = 6.190 Å, β = 102.32 °
Tb ×2 at 0.2732 0.0000 0.9558; neighbours 6 O at 2.21–2.47 Å
Te ×2 at 0.4594 0.5000 0.4758; neighbours 3 O at 1.91–2.05 Å
O ×2 at 0.3576 0.0000 0.3562; neighbours 2 Te at 2.05 Å, 1 Tb at 2.42 Å
O ×2 at 0.3112 0.5000 0.7019; neighbours 1 Te at 1.91 Å, 2 Tb at 2.47 Å
O ×2 at 0.5989 0.0000 0.0104; neighbours 3 Tb at 2.21–2.26 Å
Volume 77.1 Å³ per formula unit, formation energy -1034 kJ/mol

---

Tb2TeO2
Space group I4/mmm (No. 139), 10 atoms in the conventional cell
Cell: a = 3.911 Å, c = 12.333 Å
Tb ×4 at 0.5000 0.5000 0.1599; neighbours 4 O at 2.25 Å, 4 Te at 3.40 Å
Te ×2 at 0.5000 0.5000 0.5000; neighbours 8 Tb at 3.40 Å
O ×4 at 0.0000 0.5000 0.2500; neighbours 4 Tb at 2.25 Å
Volume 94.3 Å³ per formula unit, formation energy -1577 kJ/mol

---

Tb2Th2O5
Space group Pmm2 (No. 25), 9 atoms in the conventional cell
Cell: a = 3.826 Å, b = 7.525 Å, c = 5.558 Å
Tb ×1 at 0.5000 0.5000 0.1359; neighbours 4 O at 2.28–2.35 Å
Tb ×1 at 0.5000 0.0000 0.1531; neighbours 6 O at 2.24–2.42 Å
Th ×2 at 0.0000 0.7555 0.6370; neighbours 5 O at 2.34–2.39 Å
O ×2 at 0.5000 0.7534 0.8900; neighbours 2 Tb at 2.35–2.36 Å, 2 Th at 2.37 Å
O ×1 at 0.0000 0.0000 0.3636; neighbours 2 Tb at 2.24 Å, 2 Th at 2.39 Å
O ×2 at 0.5000 0.7338 0.3966; neighbours 2 Tb at 2.28–2.42 Å, 2 Th at 2.34 Å
Volume 160.0 Å³ per formula unit, formation energy -2940 kJ/mol

---

Tb2Ti2O7
Space group P2_1 (No. 4), 44 atoms in the conventional cell
Cell: a = 7.499 Å, b = 5.327 Å, c = 12.976 Å, β = 98.42 °
Tb ×2 at 0.1470 0.7269 0.1144; neighbours 8 O at 2.33–2.60 Å
Tb ×2 at 0.2162 0.2604 0.3714; neighbours 10 O at 2.25–3.17 Å
Tb ×2 at 0.6426 0.6519 0.0666; neighbours 7 O at 2.23–2.38 Å
Tb ×2 at 0.7320 0.2412 0.4188; neighbours 10 O at 2.25–3.07 Å
Ti ×2 at 0.0881 0.7150 0.8265; neighbours 6 O at 1.76–2.24 Å
Ti ×2 at 0.0296 0.2429 0.6238; neighbours 6 O at 1.81–2.29 Å
Ti ×2 at 0.5306 0.2419 0.6207; neighbours 6 O at 1.81–2.24 Å
Ti ×2 at 0.5718 0.7250 0.8205; neighbours 6 O at 1.85–2.17 Å
O ×2 at 0.4464 0.4686 0.4769; neighbours 2 Ti at 1.95–2.24 Å, 3 Tb at 2.32–2.66 Å
O ×2 at 0.3736 0.5538 0.2685; neighbours 2 Ti at 1.81–2.17 Å, 2 Tb at 2.47–2.60 Å
O ×2 at 0.9891 0.0544 0.7341; neighbours 2 Ti at 1.81–2.24 Å, 2 Tb at 2.47–2.52 Å
O ×2 at 0.0733 0.5752 0.6785; neighbours 2 Ti at 1.92–2.05 Å, 2 Tb at 2.25–2.39 Å
O ×2 at 0.0889 0.9230 0.9455; neighbours 1 Ti at 1.90 Å, 3 Tb at 2.38–2.44 Å
O ×2 at 0.1733 0.1375 0.1948; neighbours 2 Ti at 1.98–2.00 Å, 2 Tb at 2.36–2.42 Å
O ×2 at 0.1316 0.4186 0.8850; neighbours 1 Ti at 1.76 Å, 2 Tb at 2.23–2.33 Å
O ×2 at 0.2277 0.8481 0.4101; neighbours 2 Ti at 2.00 Å, 3 Tb at 2.25–3.17 Å
O ×2 at 0.9586 0.9710 0.5244; neighbours 2 Ti at 1.96–2.29 Å, 3 Tb at 2.31–2.63 Å
O ×2 at 0.6363 0.9423 0.9314; neighbours 1 Ti at 1.85 Å, 3 Tb at 2.33–2.37 Å
O ×2 at 0.6728 0.3310 0.1895; neighbours 2 Ti at 1.91–1.94 Å, 2 Tb at 2.33–2.98 Å
O ×2 at 0.7218 0.6705 0.3863; neighbours 2 Ti at 1.92 Å, 3 Tb at 2.32–3.15 Å
O ×2 at 0.5746 0.4477 0.9067; neighbours 1 Ti at 1.85 Å, 3 Tb at 2.33–2.45 Å
O ×2 at 0.5144 0.5722 0.6797; neighbours 2 Ti at 1.93–1.99 Å, 2 Tb at 2.27–2.43 Å
Volume 128.2 Å³ per formula unit, formation energy -3868 kJ/mol

---

Tb2TiO5
Space group Pnma (No. 62), 32 atoms in the conventional cell
Cell: a = 7.439 Å, b = 3.613 Å, c = 15.432 Å
Tb ×4 at 0.1363 0.2500 0.0763; neighbours 8 O at 2.25–3.18 Å
Tb ×4 at 0.1326 0.2500 0.7412; neighbours 6 O at 2.21–2.33 Å
Ti ×4 at 0.1308 0.2500 0.4214; neighbours 6 O at 1.82–2.52 Å
O ×4 at 0.1022 0.7500 0.1708; neighbours 4 Tb at 2.21–2.34 Å
O ×4 at 0.1005 0.7500 0.4594; neighbours 3 Ti at 1.91–2.52 Å, 1 Tb at 2.66 Å
O ×4 at 0.0913 0.7500 0.6491; neighbours 1 Ti at 1.98 Å, 3 Tb at 2.32 Å
O ×4 at 0.1465 0.7500 0.9893; neighbours 1 Ti at 1.96 Å, 3 Tb at 2.25–2.33 Å
O ×4 at 0.2640 0.2500 0.3223; neighbours 1 Ti at 1.82 Å, 3 Tb at 2.33–3.18 Å
Volume 103.7 Å³ per formula unit, formation energy -2846 kJ/mol

---

Tb2TiO5
Space group Pnma (No. 62), 32 atoms in the conventional cell
Cell: a = 10.360 Å, b = 3.706 Å, c = 11.249 Å
Tb ×4 at 0.6367 0.2500 0.4431; neighbours 7 O at 2.32–2.37 Å
Tb ×4 at 0.8863 0.7500 0.2768; neighbours 7 O at 2.28–2.39 Å
Ti ×4 at 0.6750 0.2500 0.1194; neighbours 5 O at 1.77–1.95 Å
O ×4 at 0.7240 0.2500 0.9572; neighbours 1 Ti at 1.89 Å, 3 Tb at 2.33–2.35 Å
O ×4 at 0.9932 0.2500 0.8953; neighbours 4 Tb at 2.30–2.35 Å
O ×4 at 0.7655 0.2500 0.6167; neighbours 2 Ti at 1.95 Å, 2 Tb at 2.37–2.39 Å
O ×4 at 0.5086 0.2500 0.1543; neighbours 1 Ti at 1.77 Å, 2 Tb at 2.37 Å
O ×4 at 0.7579 0.2500 0.2700; neighbours 1 Ti at 1.90 Å, 3 Tb at 2.28–2.32 Å
Volume 108.0 Å³ per formula unit, formation energy -2873 kJ/mol